# Crystal structures (computed, ±0.05 eV per atom)

K3Na
Space group Fm-3m (No. 225), 16 atoms in the conventional cell
Cell: a = 9.890 Å
K ×8 at 0.2500 0.7500 0.7500; neighbours 10 K at 4.28–4.95 Å, 4 Na at 4.28 Å
K ×4 at 0.5000 0.0000 0.0000; neighbours 8 K at 4.28 Å
Na ×4 at 0.0000 0.5000 0.5000; neighbours 8 K at 4.28 Å
Volume 241.9 Å³ per formula unit, formation energy 0.07 eV per formula unit

---

MgFe2O4
Space group Imma (No. 74), 28 atoms in the conventional cell
Cell: a = 5.964 Å, b = 5.980 Å, c = 8.146 Å
Mg ×4 at 0.7500 0.7500 0.2500; neighbours 6 O at 2.09–2.14 Å
Fe ×4 at 0.0000 0.0000 0.0000; neighbours 6 O at 1.99 Å
Fe ×4 at 0.7500 0.2500 0.2500; neighbours 6 O at 2.00–2.09 Å
O ×8 at 0.7226 0.7500 0.5059; neighbours 3 Fe at 2.00 Å, 1 Mg at 2.09 Å
O ×8 at 0.5000 0.5059 0.7442; neighbours 3 Fe at 1.99–2.09 Å, 2 Mg at 2.14 Å
Volume 72.6 Å³ per formula unit, formation energy -13.84 eV per formula unit

---

MgRh2Sn
Space group Fm-3m (No. 225), 16 atoms in the conventional cell
Cell: a = 6.240 Å
Mg ×4 at 0.5000 0.5000 0.5000; neighbours 8 Rh at 2.70 Å, 6 Sn at 3.12 Å
Sn ×4 at 0.0000 0.0000 0.0000; neighbours 8 Rh at 2.70 Å, 6 Mg at 3.12 Å
Rh ×8 at 0.7500 0.7500 0.2500; neighbours 4 Mg at 2.70 Å, 4 Sn at 2.70 Å, 6 Rh at 3.12 Å
Volume 60.7 Å³ per formula unit, formation energy -2.75 eV per formula unit

---

Ti2S3O12
Space group P2_1/c (No. 14), 68 atoms in the conventional cell
Cell: a = 8.411 Å, b = 8.632 Å, c = 14.440 Å, β = 124.91 °
Ti ×4 at 0.6296 0.4618 0.3815; neighbours 6 O at 2.00–2.05 Å
Ti ×4 at 0.1298 0.5388 0.8816; neighbours 6 O at 1.96–2.07 Å
S ×4 at 0.5403 0.7516 0.5042; neighbours 4 O at 1.45–1.48 Å
S ×4 at 0.2535 0.6148 0.1500; neighbours 4 O at 1.46–1.47 Å
S ×4 at 0.9589 0.8879 0.8536; neighbours 4 O at 1.46–1.48 Å
O ×4 at 0.6206 0.1383 0.5620; neighbours 1 S at 1.47 Å, 1 Ti at 1.96 Å
O ×4 at 0.1847 0.1076 0.1181; neighbours 1 S at 1.48 Å, 1 Ti at 2.00 Å
O ×4 at 0.4693 0.3132 0.4045; neighbours 1 S at 1.48 Å, 1 Ti at 2.02 Å
O ×4 at 0.8889 0.4205 0.8245; neighbours 1 S at 1.47 Å, 1 Ti at 1.98 Å
O ×4 at 0.5183 0.6307 0.4274; neighbours 1 S at 1.46 Å, 1 Ti at 2.04 Å
O ×4 at 0.3134 0.7764 0.1822; neighbours 1 S at 1.47 Å, 1 Ti at 2.03 Å
O ×4 at 0.1639 0.5929 0.0298; neighbours 1 S at 1.46 Å, 1 Ti at 2.04 Å
O ×4 at 0.9036 0.0046 0.7671; neighbours 1 S at 1.46 Å, 1 Ti at 2.02 Å
O ×4 at 0.9598 0.7334 0.8122; neighbours 1 S at 1.46 Å, 1 Ti at 2.06 Å
O ×4 at 0.7237 0.8313 0.5532; neighbours 1 S at 1.45 Å, 1 Ti at 2.07 Å
O ×4 at 0.1520 0.9244 0.9529; neighbours 1 S at 1.46 Å, 1 Ti at 2.04 Å
O ×4 at 0.4206 0.5107 0.2151; neighbours 1 S at 1.47 Å, 1 Ti at 2.05 Å
Volume 214.9 Å³ per formula unit, formation energy -34.97 eV per formula unit